Relaxed crystal structure (calculated, machine-learned potential, ±0.03 eV per atom)

### Mg14CrHfO16
Space group Pmmm (No. 47), 32 atoms in the conventional cell
Cell: a = 4.239 Å, b = 8.537 Å, c = 8.553 Å
Hf ×1 at 0.5000 0.0000 0.0000; neighbours 6 O at 2.06–2.21 Å
Mg ×1 at 0.5000 0.5000 0.5000; neighbours 6 O at 1.98–2.16 Å
Mg ×1 at 0.5000 0.0000 0.5000; neighbours 6 O at 2.06–2.12 Å
Mg ×2 at 0.0000 0.2615 0.0000; neighbours 6 O at 2.04–2.23 Å
Mg ×2 at 0.0000 0.2513 0.5000; neighbours 6 O at 2.12–2.15 Å
Mg ×2 at 0.0000 0.5000 0.7476; neighbours 6 O at 2.12–2.16 Å
Mg ×2 at 0.0000 0.0000 0.7437; neighbours 6 O at 2.08–2.19 Å
Mg ×4 at 0.5000 0.2571 0.7433; neighbours 6 O at 2.08–2.20 Å
Cr ×1 at 0.5000 0.5000 0.0000; neighbours 6 O at 2.12–2.29 Å
O ×2 at 0.5000 0.5000 0.7320; neighbours 5 Mg at 1.98–2.12 Å, 1 Cr at 2.29 Å
O ×2 at 0.5000 0.0000 0.7410; neighbours 5 Mg at 2.06–2.19 Å, 1 Hf at 2.21 Å
O ×4 at 0.0000 0.2497 0.7509; neighbours 6 Mg at 2.12–2.15 Å
O ×1 at 0.0000 0.5000 0.0000; neighbours 4 Mg at 2.04–2.16 Å, 2 Cr at 2.12 Å
O ×1 at 0.0000 0.0000 0.0000; neighbours 2 Hf at 2.12 Å, 4 Mg at 2.19–2.23 Å
O ×1 at 0.0000 0.5000 0.5000; neighbours 6 Mg at 2.12 Å
O ×1 at 0.0000 0.0000 0.5000; neighbours 6 Mg at 2.08–2.15 Å
O ×2 at 0.5000 0.2410 0.0000; neighbours 1 Hf at 2.06 Å, 4 Mg at 2.13–2.20 Å, 1 Cr at 2.21 Å
O ×2 at 0.5000 0.2471 0.5000; neighbours 6 Mg at 2.08–2.16 Å
Volume 309.5 Å³ per formula unit, formation energy -92.01 eV per formula unit